Relaxed crystal structures (calculated, machine-learned potential, ±5 kJ/mol per atom)

### RuAl2
Space group Fddd (No. 70), 24 atoms in the conventional cell
Cell: a = 4.693 Å, b = 7.978 Å, c = 8.781 Å
Al ×16; neighbours 5 Ru at 2.57–2.71 Å, 5 Al at 2.60–2.73 Å
Ru ×8; neighbours 10 Al at 2.57–2.71 Å, 4 Ru at 3.19 Å
Volume 41.1 Å³ per formula unit, formation energy -207 kJ/mol

### TlHoS2
Space group R-3m (No. 166), 12 atoms in the conventional cell
Cell: a = 3.984 Å, c = 22.237 Å
Ho ×3; neighbours 6 S at 2.73 Å
Tl ×3; neighbours 6 S at 3.21 Å
S ×6; neighbours 3 Ho at 2.73 Å, 3 Tl at 3.21 Å
Volume 101.9 Å³ per formula unit, formation energy -644 kJ/mol

### YTiCo11
Space group Imm2 (No. 44), 26 atoms in the conventional cell
Cell: a = 4.665 Å, b = 8.342 Å, c = 8.318 Å
Y ×2; neighbours 19 Co at 2.89–3.21 Å, 1 Ti at 3.13 Å, 2 Y at 4.66 Å
Ti ×2; neighbours 13 Co at 2.30–2.83 Å, 1 Y at 3.13 Å
Co ×2; neighbours 10 Co at 2.38–2.63 Å, 2 Y at 2.97 Å
Co ×2; neighbours 8 Co at 2.42–2.61 Å, 2 Ti at 2.64 Å, 2 Y at 3.00 Å
Co ×4; neighbours 9 Co at 2.38–2.65 Å, 1 Ti at 2.59 Å, 2 Y at 2.96 Å
Co ×8; neighbours 9 Co at 2.31–2.58 Å, 1 Ti at 2.62 Å, 2 Y at 3.13–3.21 Å
Co ×2; neighbours 1 Ti at 2.30 Å, 12 Co at 2.51–2.88 Å, 1 Y at 2.89 Å
Co ×4; neighbours 11 Co at 2.36–2.88 Å, 2 Ti at 2.83 Å, 1 Y at 2.99 Å
Volume 161.8 Å³ per formula unit, formation energy -169 kJ/mol

### LiTa2S4
Space group P-3m1 (No. 164), 7 atoms in the conventional cell
Cell: a = 3.323 Å, c = 12.272 Å
Li ×1; neighbours 6 S at 2.52 Å
Ta ×2; neighbours 6 S at 2.45–2.49 Å
S ×2; neighbours 3 Ta at 2.49 Å, 3 Li at 2.52 Å
S ×2; neighbours 3 Ta at 2.45 Å
Volume 117.4 Å³ per formula unit, formation energy -919 kJ/mol

### CoP2O7
Space group P2_1 (No. 4), 20 atoms in the conventional cell
Cell: a = 4.598 Å, b = 7.577 Å, c = 6.755 Å, β = 106.34 °
Co ×2; neighbours 6 O at 1.82–1.89 Å
P ×2; neighbours 4 O at 1.50–1.59 Å
P ×2; neighbours 4 O at 1.50–1.58 Å
O ×2; neighbours 1 P at 1.51 Å, 1 Co at 1.86 Å
O ×2; neighbours 2 P at 1.58 Å
O ×2; neighbours 1 P at 1.52 Å, 1 Co at 1.86 Å
O ×2; neighbours 1 P at 1.54 Å, 1 Co at 1.82 Å
O ×2; neighbours 1 P at 1.50 Å, 1 Co at 1.84 Å
O ×2; neighbours 1 P at 1.54 Å, 1 Co at 1.85 Å
O ×2; neighbours 1 P at 1.50 Å, 1 Co at 1.89 Å
Volume 112.9 Å³ per formula unit, formation energy -1812 kJ/mol

### NiH12Sb2O6F8
Space group P2_1/c (No. 14), 58 atoms in the conventional cell
Cell: a = 4.917 Å, b = 18.002 Å, c = 7.549 Å, β = 118.09 °
Ni ×2; neighbours 6 O at 2.04–2.08 Å
Sb ×4; neighbours 4 F at 1.92–2.14 Å
H ×4; neighbours 1 O at 0.97 Å
H ×4; neighbours 1 O at 0.97 Å
H ×4; neighbours 1 O at 0.97 Å
H ×4; neighbours 1 O at 0.98 Å
H ×4; neighbours 1 O at 0.98 Å
H ×4; neighbours 1 O at 0.98 Å
O ×4; neighbours 2 H at 0.97 Å, 1 Ni at 2.04 Å
O ×4; neighbours 2 H at 0.97 Å, 1 Ni at 2.05 Å
O ×4; neighbours 2 H at 0.98 Å, 1 Ni at 2.08 Å
F ×4; neighbours 1 Sb at 2.07 Å
F ×4; neighbours 1 Sb at 2.14 Å
F ×4; neighbours 1 Sb at 1.95 Å
F ×4; neighbours 1 Sb at 1.92 Å
Volume 294.8 Å³ per formula unit, formation energy -4524 kJ/mol